Isostructural Mg6CrXO8, X = V, Mn, Fe and Co, P4/mmm (No. 123) (calculated, machine-learned potential, ±0.7 kcal/mol per atom)

compound   a (Å)  c (Å)  X–O distance (Å)  formation energy from the elements (kcal/mol)
Mg6CrVO8   4.242  8.393  2.12              -1030
Mg6CrMnO8  4.263  8.416  2.13              -1026
Mg6CrFeO8  4.237  8.396  2.12              -999
Mg6CrCoO8  4.222  8.372  2.11              -995

* * *

Isostructural Mg6AGa, A = Ti, V, Mn and Fe, Amm2 (No. 38) (±0.05 eV/atom)

compound,a (Å),b (Å),c (Å),volume per formula unit (Å³),shortest distance from A (Å),formation energy from the elements (eV/atom)
Mg6TiGa,4.940,5.984,10.996,162.5,2.99,0.028
Mg6VGa,4.953,6.013,10.787,160.6,3.00,0.106
Mg6MnGa,4.965,6.153,10.710,163.6,3.03,0.020
Mg6FeGa,4.854,6.097,10.577,156.5,2.95,0.104

* * *

Isostructural Mg6ZZn, Z = V, Cr, Mn, Co and Cu, Amm2 (No. 38) (±5 kJ/mol per atom)

compound: Mg6VZn, Mg6CrZn, Mg6MnZn, Mg6CoZn, Mg6CuZn
a (Å): 4.895, 4.915, 4.916, 4.759, 4.791
b (Å): 6.101, 6.159, 6.181, 6.136, 6.245
c (Å): 10.756, 10.701, 10.694, 10.415, 10.416
volume per formula unit (Å³): 160.6, 162.0, 162.5, 152.1, 155.8
Z–Mg distance (Å): 2.98, 3.00, 3.01, 2.89, 2.92
energy of formation (kJ/mol): 116, 96, 43, 83, 26